Crystal structures (calculated, machine-learned potential, ±0.05 eV per atom)

K3P6N7S6
Space group R-3c (No. 167), 264 atoms in the conventional cell
Cell: a = 10.990 Å, c = 55.757 Å
K ×36; neighbours 1 N at 2.78 Å, 6 S at 3.16–4.00 Å
P ×36; neighbours 3 N at 1.59–1.72 Å, 1 S at 1.94 Å
P ×36; neighbours 3 N at 1.60–1.70 Å, 1 S at 1.94 Å
S ×36; neighbours 1 P at 1.94 Å, 3 K at 3.22–3.66 Å
S ×36; neighbours 1 P at 1.94 Å, 3 K at 3.16–4.00 Å
N ×12; neighbours 3 P at 1.72 Å
N ×36; neighbours 2 P at 1.59 Å, 1 K at 2.78 Å
N ×36; neighbours 3 P at 1.70 Å
Volume 486.0 Å³ per formula unit, formation energy -14.35 eV per formula unit

KPbN
Space group Pnma (No. 62), 12 atoms in the conventional cell
Cell: a = 12.287 Å, b = 3.498 Å, c = 6.642 Å
K ×4; neighbours 3 N at 2.83–2.91 Å
Pb ×4; neighbours 3 N at 2.30 Å
N ×4; neighbours 3 Pb at 2.30 Å, 3 K at 2.83–2.91 Å
Volume 71.4 Å³ per formula unit, formation energy 0.73 eV per formula unit

* * *

Reaction energies between solids at 0 K

2 K3N + 3 CdCl2 → 6 KCl + Cd3N2
Formation energies (eV): K3N 1.93; CdCl2 -4.09; KCl -4.53; Cd3N2 2.37.
ΔE = 6×(-4.53) + 1×(2.37) − 2×(1.93) − 3×(-4.09) = -16.40 ± 0.6 eV

3 Rb2O + Sc2S3 → 3 Rb2S + Sc2O3
Formation energies (eV): Rb2O -3.3577; Sc2S3 -11.0736; Rb2S -3.6361; Sc2O3 -19.9254.
ΔE = 3×(-3.6361) + 1×(-19.9254) − 3×(-3.3577) − 1×(-11.0736) ≈ -9.69 ± 0.3 eV

3 Li2Se + 2 YCl3 → 6 LiCl + Y2Se3
Formation energies (eV): Li2Se -4.36; YCl3 -10.55; LiCl -4.25; Y2Se3 -10.98.
ΔE = 6×(-4.25) + 1×(-10.98) − 3×(-4.36) − 2×(-10.55) = -2.30 ± 0.5 eV

3 MgO + Al2Se3 → 3 MgSe + Al2O3
Formation energies (eV): MgO -6.2569; Al2Se3 -5.2699; MgSe -3.0444; Al2O3 -17.4626.
ΔE = 3×(-3.0444) + 1×(-17.4626) − 3×(-6.2569) − 1×(-5.2699) ≈ -2.56 ± 0.3 eV

* * *

4 K3N + 3 ZrTe2 -> 6 K2Te + Zr3N4   -31.60 ± 0.9 eV
Mg3N2 + 3 CdF2 -> 3 MgF2 + Cd3N2   -6.22 ± 0.5 eV
Cd3N2 + 2 LaBr3 -> 3 CdBr2 + 2 LaN   0.84 ± 0.4 eV
Rb2Se + MgO -> Rb2O + MgSe   3.60 ± 0.15 eV
2 Na3N + 3 CdTe -> 3 Na2Te + Cd3N2   -6.08 ± 0.5 eV
MgS + CaSe -> MgSe + CaS   0.15 ± 0.12 eV
3 BeSe + 2 LuN -> Be3N2 + Lu2Se3   -2.49 ± 0.3 eV
2 MgF2 + HfBr4 -> 2 MgBr2 + HfF4   -0.02 ± 0.08 eV

* * *

Crystal structure (±1.2 kcal/mol per atom)

### KN
Space group Fm-3m (No. 225), 8 atoms in the conventional cell
Cell: a = 5.731 Å
K ×4 at 0.0000 0.0000 0.0000; neighbours 6 N at 2.87 Å
N ×4 at 0.0000 0.5000 0.0000; neighbours 6 K at 2.87 Å
Volume 47.1 Å³ per formula unit, formation energy 64 kcal/mol
Same arrangement of atoms: EuO, BeO, ErS, MgO